## Polymorphs of Na3V3H6O7 (calculated, ±7 meV/atom)

A) P1, 202.3 Å³ per formula unit, energy above the lowest 0 meV/atom; a = 3.960 Å, b = 5.544 Å, c = 10.146 Å, α = 103.0 °, β = 92.5 °, γ = 109.9 °
   Na: 4 to 7 O at 2.08–3.04 Å
   V: 3 O at 1.81–2.04 Å, 2 to 3 V at 2.54–2.84 Å
   H: 1 O at 0.97–1.01 Å
   O: 0 to 4 V at 1.81–2.04 Å, 1 to 4 Na at 2.08–3.04 Å, 0 to 2 H at 0.97–1.01 Å
B) P1, 210.4 Å³ per formula unit, energy above the lowest 16 meV/atom; a = 5.086 Å, b = 5.925 Å, c = 7.346 Å, α = 97.3 °, β = 98.8 °, γ = 102.7 °
   Na: 5 to 7 O at 2.24–2.87 Å
   V: 3 O at 1.80–2.06 Å, 2 V at 2.44–2.71 Å
   H: 1 O at 0.97–0.99 Å
   O: 0 to 3 V at 1.80–2.06 Å, 1 to 4 Na at 2.24–2.87 Å, 0 to 2 H at 0.97–0.99 Å